Mixtures of solids and their lowest-energy products at 0 K (calculated, machine-learned potential)

PmI3 + BiI3: no products of lower energy found
4 Cs2O + 2 Sn → 3 Cs + CsSn + Cs4SnO4   -222 ± 30 kJ/mol
3 Np2S5 + 10 Y → Np + 5 NpS + 10 YS   -3090 ± 300 kJ/mol
ZrSe2 + Sc2Se3: no products of lower energy found

* * *

5 CuCl2 + 2 Pa → 3 Cu + 2 CuCl + 2 PaCl4
Formation energies (eV): CuCl2 −2.263; Pa 0.000; Cu 0.000; CuCl −1.409; PaCl4 −11.098.
ΔE = 3×(0.000) + 2×(−1.409) + 2×(−11.098) − 5×(−2.263) − 2×(0.000) ≈ −13.70 ± 0.3 eV

2 IrF3 + 3 TlF → 2 Ir + 3 TlF3
Formation energies (eV): IrF3 −5.637; TlF −3.378; Ir 0.000; TlF3 −7.610.
ΔE = 2×(0.000) + 3×(−7.610) − 2×(−5.637) − 3×(−3.378) ≈ −1.42 ± 0.3 eV

Cs2S + W: no products of lower energy found

PrCl3 + 3 K → Pr + 3 KCl
Formation energies (eV): PrCl3 −10.793; K 0.000; Pr 0.000; KCl −4.528.
ΔE = 1×(0.000) + 3×(−4.528) − 1×(−10.793) − 3×(0.000) ≈ −2.79 ± 0.14 eV

GaF3 + LuF3: no products of lower energy found

3 YbF3 + Ho → HoF3 + 3 YbF2
Formation energies (eV): YbF3 −16.97; Ho 0.00; HoF3 −17.65; YbF2 −11.85.
ΔE = 1×(−17.65) + 3×(−11.85) − 3×(−16.97) − 1×(0.00) = −2.29 ± 0.3 eV

3 V2O5 + 10 Gd → 6 V + 5 Gd2O3
Formation energies (eV): V2O5 −16.27; Gd 0.00; V 0.00; Gd2O3 −19.06.
ΔE = 6×(0.00) + 5×(−19.06) − 3×(−16.27) − 10×(0.00) = −46.49 ± 0.6 eV

LiBr + TaBr5: no products of lower energy found